# Relaxed crystal structures (calculated, machine-learned potential, ±0.7 kcal/mol per atom)

K2Na4Li2Mn3FeTi4Si16O48
Space group P1 (No. 1), 80 atoms in the conventional cell
Cell: a = 9.905 Å, b = 10.311 Å, c = 10.319 Å, α = 73.72 °, β = 70.56 °, γ = 70.76 °
K: neighbours 11 to 12 O at 2.70–3.48 Å
Na: neighbours 8 O at 2.37–2.92 Å
Li: neighbours 6 O at 2.04–2.25 Å
Ti: neighbours 6 O at 1.71–2.21 Å
Mn: neighbours 6 O at 2.06–2.30 Å
Fe: neighbours 6 O at 2.00–2.25 Å
Si: neighbours 4 O at 1.58–1.67 Å
O: neighbours 0 to 2 Si at 1.58–1.67 Å, 0 to 2 Na at 2.37–2.92 Å, 0 to 2 K at 2.70–3.48 Å, 0 to 2 Ti at 1.71–2.21 Å, 0 to 1 Fe at 2.00–2.25 Å, 0 to 2 Mn at 2.06–2.30 Å, 0 to 1 Li at 2.04–2.25 Å
Volume 921.0 Å³ per formula unit, formation energy -5502 kcal/mol

KNa2Li3Fe2Si12O30
Space group P6/mcc (No. 192), 100 atoms in the conventional cell
Cell: a = 10.033 Å, c = 14.036 Å
K ×2 at 0.0000 0.0000 0.2500
Na ×4 at 0.3333 0.6667 0.5000
Li ×6 at 0.0000 0.5000 0.2500
Fe ×4 at 0.6667 0.3333 0.7500
Si ×24 at 0.1179 0.7626 0.3869
O ×12 at 0.7401 0.6032 0.5000
O ×24 at 0.6551 0.1634 0.8304
O ×24 at 0.0558 0.7787 0.8623
Volume 611.8 Å³ per formula unit, formation energy -3362 kcal/mol

KLi2FeO3
Space group Pnma (No. 62), 28 atoms in the conventional cell
Cell: a = 6.448 Å, b = 6.004 Å, c = 8.632 Å
K ×4 at 0.1752 0.7500 0.0019
Li ×8 at 0.0039 0.5029 0.7312
Fe ×4 at 0.1823 0.7500 0.4986
O ×4 at 0.0000 0.0000 0.5000
O ×4 at 0.1640 0.2500 0.1790
O ×4 at 0.1611 0.2500 0.8204
Volume 83.5 Å³ per formula unit, formation energy -300 kcal/mol


# Relaxed crystal structures (±0.05 eV/atom)

K2LiFeO3
Space group Cmme (No. 67), 28 atoms in the conventional cell
Cell: a = 5.921 Å, b = 10.496 Å, c = 6.546 Å
K ×4 at 0.7500 0.0000 0.5000; neighbours 6 O at 2.62–2.81 Å
K ×4 at 0.5000 0.2500 0.1592; neighbours 8 O at 2.68–3.36 Å
Li ×4 at 0.7500 0.0000 0.0000; neighbours 4 O at 2.13 Å
Fe ×4 at 0.0000 0.7500 0.6790; neighbours 4 O at 1.86–1.89 Å
O ×4 at 0.7500 0.7500 0.5000; neighbours 2 Fe at 1.89 Å, 4 K at 2.62–2.68 Å
O ×8 at 0.5000 0.9006 0.1710; neighbours 1 Fe at 1.86 Å, 2 Li at 2.13 Å, 5 K at 2.68–3.36 Å
Volume 101.7 Å³ per formula unit, formation energy -1.762 eV/atom

K4Li3Fe2O8
Space group P1 (No. 1), 34 atoms in the conventional cell
Cell: a = 5.476 Å, b = 8.628 Å, c = 10.494 Å, α = 86.45 °, β = 79.85 °, γ = 87.01 °
K ×1 at 0.1747 0.9763 0.1430; neighbours 7 O at 2.57–3.38 Å
K ×1 at 0.1885 0.1999 0.6330; neighbours 6 O at 2.62–3.01 Å
K ×1 at 0.3980 0.5093 0.3504; neighbours 6 O at 2.57–3.24 Å
K ×1 at 0.2912 0.7742 0.8637; neighbours 8 O at 2.70–3.34 Å
K ×1 at 0.6688 0.2602 0.1224; neighbours 9 O at 2.62–3.50 Å
K ×1 at 0.6846 0.4573 0.6633; neighbours 7 O at 2.64–3.18 Å
K ×1 at 0.9039 0.7045 0.3735; neighbours 7 O at 2.63–3.07 Å
K ×1 at 0.7535 0.0496 0.8504; neighbours 7 O at 2.70–2.97 Å
Li ×1 at 0.1186 0.2402 0.3054; neighbours 4 O at 1.89–2.24 Å
Li ×1 at 0.2613 0.5275 0.0798; neighbours 4 O at 1.88–2.05 Å
Li ×1 at 0.5859 0.9814 0.3017; neighbours 4 O at 1.94–2.13 Å
Li ×1 at 0.7058 0.5167 0.9337; neighbours 4 O at 1.94–1.96 Å
Li ×1 at 0.8313 0.9611 0.5501; neighbours 4 O at 1.93–2.00 Å
Li ×1 at 0.8883 0.7405 0.7106; neighbours 4 O at 1.87–2.09 Å
Fe ×1 at 0.1889 0.3003 0.9402; neighbours 4 O at 1.71–1.76 Å
Fe ×1 at 0.3342 0.7807 0.5596; neighbours 4 O at 1.70–1.75 Å
Fe ×1 at 0.6973 0.2044 0.4370; neighbours 4 O at 1.75–1.81 Å
Fe ×1 at 0.7569 0.7399 0.0669; neighbours 4 O at 1.75–1.86 Å
O ×1 at 0.1652 0.3052 0.1092; neighbours 1 Fe at 1.76 Å, 2 Li at 2.01–2.08 Å, 3 K at 2.74–2.84 Å
O ×1 at 0.0407 0.6992 0.1202; neighbours 1 Fe at 1.75 Å, 1 Li at 1.88 Å, 3 K at 2.57–2.85 Å
O ×1 at 0.1047 0.9031 0.6407; neighbours 1 Fe at 1.74 Å, 2 Li at 1.91–1.94 Å, 3 K at 2.62–2.96 Å
O ×1 at 0.1762 0.6125 0.6006; neighbours 1 Fe at 1.72 Å, 1 Li at 2.09 Å, 5 K at 2.87–3.34 Å
O ×1 at 0.4296 0.2026 0.3584; neighbours 1 Fe at 1.81 Å, 2 Li at 1.89–2.13 Å, 3 K at 2.62–2.95 Å
O ×1 at 0.4132 0.8057 0.3953; neighbours 1 Fe at 1.70 Å, 1 Li at 1.95 Å, 4 K at 2.64–3.38 Å
O ×1 at 0.2606 0.1172 0.8882; neighbours 1 Fe at 1.71 Å, 5 K at 2.70–2.98 Å
O ×1 at 0.3884 0.4494 0.8988; neighbours 1 Fe at 1.72 Å, 2 Li at 1.96–2.05 Å, 3 K at 2.71–3.33 Å
O ×1 at 0.5915 0.5685 0.1117; neighbours 1 Fe at 1.77 Å, 2 Li at 1.94 Å, 2 K at 2.57–2.67 Å
O ×1 at 0.6783 0.9351 0.1112; neighbours 1 Fe at 1.79 Å, 1 Li at 2.03 Å, 4 K at 2.73–2.84 Å
O ×1 at 0.7012 0.1645 0.6023; neighbours 1 Fe at 1.75 Å, 1 Li at 1.93 Å, 4 K at 2.64–2.78 Å
O ×1 at 0.6268 0.7761 0.6053; neighbours 1 Fe at 1.75 Å, 2 Li at 1.96–2.00 Å, 3 K at 2.72–3.00 Å
O ×1 at 0.8387 0.3859 0.4043; neighbours 1 Fe at 1.77 Å, 1 Li at 2.10 Å, 5 K at 2.72–3.50 Å
O ×1 at 0.8760 0.0386 0.3680; neighbours 1 Fe at 1.81 Å, 3 Li at 1.94–2.24 Å, 3 K at 2.69–3.43 Å
O ×1 at 0.9175 0.3338 0.8788; neighbours 1 Fe at 1.73 Å, 1 Li at 1.96 Å, 4 K at 2.71–3.01 Å
O ×1 at 0.7729 0.7339 0.8890; neighbours 1 Fe at 1.86 Å, 2 Li at 1.87–1.94 Å, 3 K at 2.70–2.84 Å
Volume 243.3 Å³ per formula unit, formation energy -1.670 eV/atom

K4Li5Fe2O8
Space group P1 (No. 1), 38 atoms in the conventional cell
Cell: a = 5.486 Å, b = 8.657 Å, c = 10.623 Å, α = 90.94 °, β = 98.65 °, γ = 90.97 °
K ×1 at 0.1754 0.9868 0.8600; neighbours 8 O at 2.54–3.30 Å
K ×1 at 0.0713 0.7299 0.3756; neighbours 8 O at 2.71–3.52 Å
K ×1 at 0.3998 0.5104 0.6507; neighbours 7 O at 2.70–3.27 Å
K ×1 at 0.3456 0.2477 0.1402; neighbours 8 O at 2.64–3.49 Å
K ×1 at 0.6739 0.7268 0.8691; neighbours 8 O at 2.76–3.54 Å
K ×1 at 0.5289 0.5523 0.3200; neighbours 6 O at 2.43–3.46 Å
K ×1 at 0.8876 0.2662 0.6684; neighbours 9 O at 2.63–3.53 Å
K ×1 at 0.7870 0.9617 0.1415; neighbours 7 O at 2.62–3.06 Å
Li ×1 at 0.0866 0.7479 0.6867; neighbours 4 O at 1.96–2.20 Å
Li ×1 at 0.2874 0.4747 0.9254; neighbours 4 O at 1.87–2.03 Å
Li ×1 at 0.1960 0.9935 0.5689; neighbours 4 O at 1.90–2.17 Å
Li ×1 at 0.4162 0.2396 0.8112; neighbours 4 O at 1.91–2.00 Å
Li ×1 at 0.3475 0.9533 0.2831; neighbours 3 O at 1.84–1.94 Å
Li ×1 at 0.5955 0.0179 0.6990; neighbours 4 O at 1.93–2.07 Å
Li ×1 at 0.7273 0.5016 0.0727; neighbours 4 O at 1.91–2.13 Å
Li ×1 at 0.8074 0.0498 0.4326; neighbours 4 O at 1.98–2.17 Å
Li ×1 at 0.9357 0.2672 0.3029; neighbours 4 O at 1.95–2.13 Å
Li ×1 at 0.8840 0.4352 0.4763; neighbours 3 O at 1.81–1.98 Å
Fe ×1 at 0.3506 0.2300 0.4571; neighbours 4 O at 1.87–1.91 Å
Fe ×1 at 0.6629 0.8031 0.5444; neighbours 4 O at 1.86–1.89 Å
Fe ×1 at 0.2022 0.7113 0.0531; neighbours 4 O at 1.75–1.87 Å
Fe ×1 at 0.8278 0.2634 0.9498; neighbours 4 O at 1.80–1.82 Å
O ×1 at 0.1299 0.2740 0.9022; neighbours 1 Fe at 1.81 Å, 2 Li at 1.92–1.99 Å, 3 K at 2.54–2.64 Å
O ×1 at 0.1753 0.6903 0.8760; neighbours 1 Fe at 1.87 Å, 2 Li at 2.03–2.07 Å, 4 K at 2.58–3.24 Å
O ×1 at 0.1369 0.0713 0.3736; neighbours 1 Fe at 1.91 Å, 4 Li at 1.91–2.17 Å, 3 K at 2.97–3.27 Å
O ×1 at 0.1727 0.4090 0.4160; neighbours 2 Li at 1.81–2.02 Å, 1 Fe at 1.87 Å, 5 K at 2.64–3.53 Å
O ×1 at 0.3736 0.1871 0.6325; neighbours 1 Fe at 1.89 Å, 3 Li at 1.92–1.99 Å, 4 K at 2.80–3.30 Å
O ×1 at 0.2741 0.9091 0.1011; neighbours 1 Fe at 1.80 Å, 1 Li at 1.94 Å, 4 K at 2.64–2.96 Å
O ×1 at 0.3925 0.8216 0.6321; neighbours 1 Fe at 1.87 Å, 3 Li at 1.92–2.07 Å, 4 K at 2.70–3.18 Å
O ×1 at 0.3897 0.5495 0.0913; neighbours 1 Fe at 1.77 Å, 2 Li at 1.87–1.94 Å, 3 K at 2.43–3.39 Å
O ×1 at 0.6143 0.4113 0.8847; neighbours 1 Fe at 1.82 Å, 3 Li at 1.91–2.13 Å, 3 K at 2.74–3.18 Å
O ×1 at 0.6663 0.2587 0.4088; neighbours 1 Fe at 1.89 Å, 3 Li at 1.98 Å, 3 K at 2.80–3.12 Å
O ×1 at 0.6828 0.0916 0.8727; neighbours 1 Fe at 1.80 Å, 2 Li at 1.93–2.00 Å, 5 K at 2.89–3.16 Å
O ×1 at 0.6124 0.8566 0.3741; neighbours 2 Li at 1.84–2.01 Å, 1 Fe at 1.86 Å, 4 K at 2.70–3.15 Å
O ×1 at 0.8269 0.6126 0.5692; neighbours 2 Li at 1.87–2.08 Å, 1 Fe at 1.89 Å, 6 K at 2.75–3.54 Å
O ×1 at 0.8848 0.9559 0.6218; neighbours 1 Fe at 1.88 Å, 4 Li at 1.90–2.20 Å, 3 K at 2.72–3.52 Å
O ×1 at 0.8480 0.2923 0.1196; neighbours 1 Fe at 1.80 Å, 2 Li at 1.95–1.99 Å, 3 K at 2.74–2.89 Å
O ×1 at 0.9367 0.6771 0.1226; neighbours 1 Fe at 1.75 Å, 1 Li at 1.91 Å, 4 K at 2.62–3.46 Å
Volume 249.3 Å³ per formula unit, formation energy -1.792 eV/atom

KLi2FeO3
Space group Cmcm (No. 63), 28 atoms in the conventional cell
Cell: a = 8.632 Å, b = 6.448 Å, c = 6.003 Å
K ×4 at 0.5000 0.6754 0.7500; neighbours 10 O at 2.58–3.38 Å
Li ×8 at 0.7688 0.5000 0.5000; neighbours 3 O at 1.99 Å
Fe ×4 at 0.5000 0.8176 0.2500; neighbours 4 O at 1.84–1.91 Å
O ×4 at 0.5000 0.0000 0.0000; neighbours 2 Fe at 1.91 Å, 2 Li at 2.00 Å, 2 K at 2.58 Å
O ×8 at 0.3207 0.6626 0.2500; neighbours 1 Fe at 1.84 Å, 2 Li at 1.99 Å, 4 K at 2.67–3.38 Å
Volume 83.5 Å³ per formula unit, formation energy -1.859 eV/atom

KMg6Fe
Space group Pmmm (No. 47), 8 atoms in the conventional cell
Cell: a = 3.155 Å, b = 7.825 Å, c = 7.870 Å
K ×1 at 0.0000 0.5000 0.0000; neighbours 2 K at 3.15 Å, 12 Mg at 3.69–3.93 Å
Mg ×1 at 0.0000 0.5000 0.5000; neighbours 10 Mg at 3.15–3.24 Å, 2 K at 3.93 Å
Mg ×1 at 0.0000 0.0000 0.0000; neighbours 10 Mg at 3.15–3.24 Å, 2 K at 3.91 Å
Mg ×4 at 0.5000 0.1998 0.3004; neighbours 2 Fe at 2.72 Å, 8 Mg at 3.13–3.24 Å, 2 K at 3.69 Å
Fe ×1 at 0.0000 0.0000 0.5000; neighbours 8 Mg at 2.72 Å, 2 Fe at 3.15 Å
Volume 194.3 Å³ per formula unit, formation energy 0.199 eV/atom

K4Na2MgFe2O6
Space group C2/m (No. 12), 30 atoms in the conventional cell
Cell: a = 6.242 Å, b = 11.046 Å, c = 7.294 Å, β = 99.67 °
K ×4 at 0.8651 0.5000 0.3035; neighbours 6 O at 2.50–3.04 Å
K ×4 at 0.5000 0.7503 0.0000; neighbours 6 O at 2.76–3.49 Å
Na ×4 at 0.0000 0.7366 0.5000; neighbours 4 O at 2.21–2.48 Å
Mg ×2 at 0.0000 0.0000 0.5000; neighbours 4 O at 2.07 Å
Fe ×4 at 0.7220 0.5000 0.8500; neighbours 4 O at 1.89–2.06 Å
O ×8 at 0.7779 0.8779 0.3638; neighbours 1 Fe at 2.06 Å, 1 Mg at 2.07 Å, 2 Na at 2.21–2.48 Å, 4 K at 2.88–3.49 Å
O ×2 at 0.0000 0.5000 0.0000; neighbours 2 Fe at 1.89 Å, 4 K at 2.50–2.76 Å
O ×2 at 0.5000 0.5000 0.0000; neighbours 2 Fe at 1.90 Å, 4 K at 2.76–2.90 Å
Volume 247.9 Å³ per formula unit, formation energy -1.455 eV/atom